# Crystal structures (computed, ±5 kJ/mol per atom)

### Y2W2O9
Space group P2_1/c (No. 14), 52 atoms in the conventional cell
Cell: a = 7.514 Å, b = 9.567 Å, c = 9.076 Å, β = 108.01 °
Y ×4 at 0.7713 0.0570 0.8418
Y ×4 at 0.7075 0.4523 0.9308
W ×4 at 0.9367 0.7551 0.7665
W ×4 at 0.4232 0.2773 0.5366
O ×4 at 0.9883 0.3868 0.5884
O ×4 at 0.9376 0.0914 0.6550
O ×4 at 0.8924 0.2885 0.8369
O ×4 at 0.7751 0.6177 0.5790
O ×4 at 0.7354 0.8661 0.6446
O ×4 at 0.7479 0.6805 0.8651
O ×4 at 0.5541 0.1030 0.6084
O ×4 at 0.5029 0.4081 0.6835
O ×4 at 0.5943 0.2048 0.9317
Volume 155.1 Å³ per formula unit, formation energy -3761 kJ/mol

### CoH28B12N2O30
Space group P-1 (No. 2), 73 atoms in the conventional cell
Cell: a = 7.453 Å, b = 7.814 Å, c = 10.973 Å, α = 108.27 °, β = 94.85 °, γ = 90.27 °
Co ×1 at 0.0000 0.0000 0.0000
B ×2 at 0.1680 0.7000 0.1148
B ×2 at 0.3304 0.0114 0.2048
B ×2 at 0.1276 0.8933 0.3496
B ×2 at 0.1067 0.5642 0.2847
B ×2 at 0.4594 0.7597 0.0423
B ×2 at 0.3534 0.1448 0.4411
H ×2 at 0.9731 0.6492 0.9671
H ×2 at 0.2793 0.1850 0.1065
H ×2 at 0.8781 0.9594 0.3976
H ×2 at 0.1115 0.3020 0.2556
H ×2 at 0.6108 0.5732 0.9377
H ×2 at 0.3864 0.2933 0.6266
H ×2 at 0.3220 0.5154 0.5603
H ×2 at 0.2200 0.6818 0.5182
H ×2 at 0.1647 0.6326 0.6482
H ×2 at 0.3699 0.7291 0.6477
H ×2 at 0.3077 0.9680 0.8787
H ×2 at 0.1358 0.9666 0.7884
H ×2 at 0.2826 0.4598 0.8603
H ×2 at 0.2003 0.2734 0.7756
N ×2 at 0.2690 0.6403 0.5949
O ×2 at 0.0230 0.7525 0.0380
O ×2 at 0.2050 0.1142 0.1446
O ×2 at 0.9451 0.9457 0.3228
O ×2 at 0.0842 0.4136 0.3214
O ×2 at 0.5942 0.7026 0.9622
O ×2 at 0.4277 0.2853 0.5433
O ×2 at 0.1134 0.5515 0.1581
O ×2 at 0.3244 0.6408 0.0414
O ×2 at 0.4658 0.9343 0.1175
O ×2 at 0.4160 0.1277 0.3248
O ×2 at 0.1248 0.7253 0.3797
O ×2 at 0.2260 0.0296 0.4559
O ×2 at 0.2224 0.8636 0.2279
O ×2 at 0.1836 0.9206 0.8585
O ×2 at 0.2858 0.3684 0.7774
Volume 604.4 Å³ per formula unit, formation energy -12161 kJ/mol

### Ca2LaSbO6
Space group Pc (No. 7), 20 atoms in the conventional cell
Cell: a = 5.648 Å, b = 5.876 Å, c = 9.892 Å, β = 124.78 °
Ca ×2 at 0.2684 0.8041 0.7531
Ca ×2 at 0.5004 0.7535 0.5010
La ×2 at 0.7334 0.6963 0.2480
Sb ×2 at 0.9988 0.2483 0.4992
O ×2 at 0.7572 0.0291 0.9347
O ×2 at 0.2392 0.4700 0.0645
O ×2 at 0.3343 0.0671 0.5514
O ×2 at 0.6634 0.4313 0.4483
O ×2 at 0.1216 0.1992 0.7294
O ×2 at 0.8833 0.2953 0.2705
Volume 134.8 Å³ per formula unit, formation energy -2893 kJ/mol

### Ir7B3Sn4
Space group P6_3/m (No. 176), 28 atoms in the conventional cell
Cell: a = 9.235 Å, c = 5.626 Å
Sn ×6 at 0.0914 0.5890 0.2500
Sn ×2 at 0.6667 0.3333 0.2500
B ×6 at 0.7905 0.9641 0.7500
Ir ×12 at 0.3569 0.2309 0.4986
Ir ×2 at 0.0000 0.0000 0.0000
Volume 207.8 Å³ per formula unit, formation energy -363 kJ/mol

### MoW3Te6Se2
Space group P3m1 (No. 156), 12 atoms in the conventional cell
Cell: a = 3.449 Å, c = 36.658 Å
Te ×1 at 0.0000 0.0000 0.3367
Te ×1 at 0.0000 0.0000 0.7023
Te ×1 at 0.3333 0.6667 0.0442
Te ×1 at 0.3333 0.6667 0.1442
Te ×1 at 0.0000 0.0000 0.2369
Te ×1 at 0.0000 0.0000 0.6024
Mo ×1 at 0.3333 0.6667 0.2868
W ×1 at 0.0000 0.0000 0.0941
W ×1 at 0.0000 0.0000 0.4695
W ×1 at 0.3333 0.6667 0.6524
Se ×1 at 0.3333 0.6667 0.4255
Se ×1 at 0.3333 0.6667 0.5135
Volume 377.6 Å³ per formula unit, formation energy -306 kJ/mol

### HgPtO2
Space group C2/m (No. 12), 8 atoms in the conventional cell
Cell: a = 5.381 Å, b = 3.092 Å, c = 7.458 Å, β = 90.05 °
Hg ×2 at 0.0000 0.5000 0.0000
Pt ×2 at 0.5000 0.5000 0.5000
O ×4 at 0.6666 0.0000 0.3701
Volume 62.1 Å³ per formula unit, formation energy -133 kJ/mol